Relaxed crystal structures (computed, ±0.05 eV/atom)

Y2IrRh
Space group Fm-3m (No. 225), 16 atoms in the conventional cell
Cell: a = 6.792 Å
Y ×8 at 0.2500 0.7500 0.7500; neighbours 4 Rh at 2.94 Å, 4 Ir at 2.94 Å, 6 Y at 3.40 Å
Ir ×4 at 0.0000 0.5000 0.5000; neighbours 8 Y at 2.94 Å, 6 Rh at 3.40 Å
Rh ×4 at 0.0000 0.0000 0.5000; neighbours 8 Y at 2.94 Å, 6 Ir at 3.40 Å
Volume 78.3 Å³ per formula unit, formation energy -0.825 eV/atom

IrRhZn2
Space group Imm2 (No. 44), 8 atoms in the conventional cell
Cell: a = 2.760 Å, b = 8.284 Å, c = 4.795 Å
Zn ×4 at 0.0000 0.2503 0.8337; neighbours 3 Ir at 2.61 Å, 3 Rh at 2.61 Å, 6 Zn at 2.76 Å
Ir ×2 at 0.0000 0.5000 0.1661; neighbours 6 Zn at 2.61 Å, 2 Ir at 2.76 Å, 4 Rh at 2.76 Å
Rh ×2 at 0.5000 0.5000 0.6664; neighbours 6 Zn at 2.61 Å, 2 Rh at 2.76 Å, 4 Ir at 2.76 Å
Volume 54.8 Å³ per formula unit, formation energy -0.256 eV/atom